# Lowest-energy products of mixtures of solids, 0 K (computed)

PtI4 + FeI2: no products of lower energy found

2 Na2O + 2 CuO ⟶ Na3CuO3 + NaCuO
Formation energies (eV): Na2O -4.29; CuO -1.61; Na3CuO3 -9.30; NaCuO -3.58.
ΔE = 1×(-9.30) + 1×(-3.58) − 2×(-4.29) − 2×(-1.61) = -1.08 ± 0.17 eV

PtI4 + PdI2: no products of lower energy found
GeSe + Zn ⟶ Ge + ZnSe   -131 ± 11 kJ/mol
NdF3 + Cu: no products of lower energy found

PtI4 + BeI2: no products of lower energy found
DyN + Sm: no products of lower energy found
Ce2Te3 + Pb: no products of lower energy found
SiF4 + HgF2: no products of lower energy found
CdSe + Eu → Cd + EuSe   -311 ± 11 kJ/mol
Dy2O3 + Mo: no products of lower energy found
3 OsO2 + 2 Tc2O7 → 3 OsO4 + 4 TcO2   -30 ± 40 kJ/mol
MnTe + Bi2Te3: no products of lower energy found
InBr3 + BBr3: no products of lower energy found
2 ZrBr4 + Ni → NiBr2 + 2 ZrBr3   -20 ± 20 kJ/mol

PtI4 + CdI2: no products of lower energy found
PrF3 + Y -> Pr + YF3   -8 ± 2 kcal/mol
3 CdTe + 2 Dy -> 3 Cd + Dy2Te3   -117 ± 7 kcal/mol
TaF5 + AsF5: no products of lower energy found
GaCl3 + ErCl3: no products of lower energy found
GaCl3 + Ho -> Ga + HoCl3   -106 ± 2 kcal/mol
ZnF2 + RuF4: no products of lower energy found
SrSe + Mg: no products of lower energy found

# Polymorphs of PtIn2 (±1.9 kJ/mol)

1) P4/mmm, 61.7 Å³ per formula unit, relative energy 40.2 kJ/mol
   In: 4 Pt at 2.79 Å, 6 In at 2.80–3.33 Å
   Pt: 8 In at 2.79 Å, 4 Pt at 3.17 Å
2) Fm-3m, 63.1 Å³ per formula unit, relative energy 0.0 kJ/mol
   In: 4 Pt at 2.74 Å, 6 In at 3.16 Å
   Pt: 8 In at 2.74 Å

# Crystal structures (±0.07 eV per atom)

### PuPt2In7
Space group I4/mmm (No. 139), 20 atoms in the conventional cell
Cell: a = 4.465 Å, c = 22.651 Å
Pu ×2; neighbours 12 In at 3.16–3.33 Å, 4 Pu at 4.47 Å
In ×2; neighbours 4 Pu at 3.16 Å, 8 In at 3.33 Å
In ×4; neighbours 4 Pt at 2.72 Å, 6 In at 3.16–3.19 Å
In ×8; neighbours 2 Pt at 2.77 Å, 7 In at 3.16–3.33 Å, 2 Pu at 3.33 Å
Pt ×4; neighbours 8 In at 2.72–2.77 Å
Volume 225.8 Å³ per formula unit, formation energy -4.18 eV per formula unit

### Pu2Pt2In
Space group P4/mbm (No. 127), 10 atoms in the conventional cell
Cell: a = 7.602 Å, c = 3.807 Å
Pu ×4; neighbours 6 Pt at 2.85–3.00 Å, 4 In at 3.40 Å, 7 Pu at 3.67–3.99 Å
In ×2; neighbours 4 Pt at 2.98 Å, 8 Pu at 3.40 Å
Pt ×4; neighbours 1 Pt at 2.82 Å, 6 Pu at 2.85–3.00 Å, 2 In at 2.98 Å
Volume 110.0 Å³ per formula unit, formation energy -4.35 eV per formula unit

### Sc2PtIn
Space group R3m (No. 160), 12 atoms in the conventional cell
Cell: a = 4.732 Å, c = 12.432 Å
Sc ×3; neighbours 4 Pt at 2.70–3.09 Å, 4 In at 2.92–2.99 Å, 6 Sc at 3.30–3.57 Å
Sc ×3; neighbours 4 Pt at 2.76–3.74 Å, 4 In at 2.94–3.07 Å, 6 Sc at 3.30–3.57 Å
In ×3; neighbours 8 Sc at 2.92–3.07 Å, 3 Pt at 3.11 Å
Pt ×3; neighbours 8 Sc at 2.70–3.74 Å, 3 In at 3.11 Å
Volume 80.3 Å³ per formula unit, formation energy -3.16 eV per formula unit

# M5Pt2In4 (Pbam), M = Sm, Tb, Dy and Er (±5 kJ/mol per atom)

{"compound": "Sm5Pt2In4", "a (Å)": "8.046", "b (Å)": "18.194", "c (Å)": "3.699", "energy of formation (kJ/mol)": "-938"}
{"compound": "Tb5Pt2In4", "a (Å)": "7.992", "b (Å)": "18.048", "c (Å)": "3.629", "energy of formation (kJ/mol)": "-952"}
{"compound": "Dy5Pt2In4", "a (Å)": "7.974", "b (Å)": "17.978", "c (Å)": "3.605", "energy of formation (kJ/mol)": "-965"}
{"compound": "Er5Pt2In4", "a (Å)": "7.938", "b (Å)": "17.869", "c (Å)": "3.570", "energy of formation (kJ/mol)": "-970"}

# Crystal structure (±0.05 eV/atom)

### K2PtH4
Space group I4/mmm (No. 139), 14 atoms in the conventional cell
Cell: a = 5.701 Å, c = 7.626 Å
K ×4; neighbours 8 H at 2.80 Å
H ×8; neighbours 1 Pt at 1.65 Å, 4 K at 2.80 Å
Pt ×2; neighbours 4 H at 1.65 Å
Volume 123.9 Å³ per formula unit, formation energy -0.395 eV/atom